## BaZnE2S5, E = La, Ce, Pr and Nd, space group I4/mcm (No. 140) (calculated, ±3 kJ/mol per atom)

BaZnLa2S5: a 7.936 Å; c 13.593 Å; E–S distance 2.81 Å; formation energy from the elements -1897 kJ/mol. BaZnCe2S5: a 7.853 Å; c 13.579 Å; E–S distance 2.78 Å; formation energy from the elements -1881 kJ/mol. BaZnPr2S5: a 7.812 Å; c 13.559 Å; E–S distance 2.76 Å; formation energy from the elements -1858 kJ/mol. BaZnNd2S5: a 7.782 Å; c 13.539 Å; E–S distance 2.75 Å; formation energy from the elements -1854 kJ/mol.

* * *

## Polymorphs of BaMg14ZnO16 (±20 kJ/mol)

1) Amm2, 325.8 Å³ per formula unit, energy above the lowest 66.9 kJ/mol; a = 4.225 Å, b = 12.435 Å, c = 12.403 Å
   Ba: 8 O at 2.26–3.45 Å
   Mg: 5 to 6 O at 1.92–2.43 Å
   Zn: 6 O at 2.12–2.19 Å
   O: 2 to 6 Mg at 1.92–2.43 Å, 0 to 2 Zn at 2.12–2.19 Å, 0 to 2 Ba at 2.26–3.45 Å
2) Pmm2, 342.6 Å³ per formula unit, energy above the lowest 0.0 kJ/mol; a = 4.141 Å, b = 8.192 Å, c = 10.098 Å
   Ba: 6 O at 2.38–3.38 Å
   Mg: 5 to 6 O at 1.99–2.38 Å
   Zn: 4 O at 1.95–2.08 Å
   O: 3 to 6 Mg at 1.99–2.38 Å, 0 to 2 Ba at 2.38–3.38 Å, 0 to 2 Zn at 1.95–2.08 Å

* * *

## Ba5Zn4X8O21, X = Eu, Gd, Dy, Ho, Er, Tm and Yb, space group I4/m (No. 87) (±3 kJ/mol per atom)

compound	a (Å)	c (Å)	X–O distance (Å)	energy of formation (kJ/mol)
Ba5Zn4Eu8O21	13.892	5.753	2.31	-10964
Ba5Zn4Gd8O21	13.848	5.737	2.30	-11711
Ba5Zn4Dy8O21	13.731	5.694	2.27	-11855
Ba5Zn4Ho8O21	13.690	5.676	2.26	-11923
Ba5Zn4Er8O21	13.653	5.662	2.25	-11968
Ba5Zn4Tm8O21	13.609	5.647	2.24	-11960
Ba5Zn4Yb8O21	13.574	5.634	2.24	-11462

* * *

## BaZnL, L = Si, Ge and Sn, space group P6_3/mmc (No. 194) (±1.2 kcal/mol per atom)

- BaZnSi: a 4.385 Å, c 9.576 Å, L–Zn distance 2.53 Å, formation energy -30 kcal/mol
- BaZnGe: a 4.439 Å, c 9.555 Å, L–Zn distance 2.56 Å, formation energy -39 kcal/mol
- BaZnSn: a 4.686 Å, c 9.690 Å, L–Zn distance 2.71 Å, formation energy -44 kcal/mol

* * *

## BaZnEF7, E = Ti, V, Cr, Mn, Fe, Co and Cu, space group P2_1/c (No. 14) (±0.03 eV per atom)

| compound | a (Å) | b (Å) | c (Å) | β (°) | E–F distance (Å) | formation energy (eV per formula unit) |
| --- | --- | --- | --- | --- | --- | --- |
| BaZnTiF7 | 5.630 | 9.864 | 9.521 | 93.0 | 1.87 | -35.28 |
| BaZnVF7 | 5.551 | 9.857 | 9.508 | 92.9 | 1.87 | -33.64 |
| BaZnCrF7 | 5.523 | 9.807 | 9.496 | 93.0 | 1.86 | -32.98 |
| BaZnMnF7 | 5.664 | 9.792 | 9.410 | 93.9 | 1.81 | -31.87 |
| BaZnFeF7 | 5.537 | 9.861 | 9.506 | 92.9 | 1.87 | -31.31 |
| BaZnCoF7 | 5.552 | 9.812 | 9.431 | 93.0 | 1.82 | -29.18 |
| BaZnCuF7 | 5.477 | 9.755 | 9.446 | 93.0 | 1.84 | -26.81 |

* * *

## Polymorphs of ZnH7C3NO6 (±7 meV/atom)

A) C2, 186.4 Å³ per formula unit, relative energy 3 meV/atom
   Zn: 6 O at 2.08–2.13 Å
   H: 0 to 1 C at 1.09 Å, 0 to 1 N at 1.01–1.03 Å
   C: 1 H at 1.09 Å, 2 O at 1.26 Å
   N: 4 H at 1.01–1.03 Å
   O: 1 C at 1.26 Å, 1 Zn at 2.08–2.13 Å
B) P6_3, 185.9 Å³ per formula unit, relative energy 0 meV/atom
   Zn: 6 O at 2.09–2.11 Å
   H: 0 to 1 C at 1.09 Å, 0 to 1 N at 1.01–1.04 Å
   C: 1 H at 1.09 Å, 2 O at 1.25 Å
   N: 4 H at 1.01–1.04 Å
   O: 1 C at 1.25 Å, 1 Zn at 2.09–2.11 Å